# Relaxed crystal structure (computed, ±1.2 kcal/mol per atom)

MgH13PO9
Space group R3 (No. 146), 72 atoms in the conventional cell
Cell: a = 8.794 Å, c = 9.078 Å
Mg ×3 at 0.0000 0.0000 0.9803; neighbours 6 O at 2.05–2.10 Å
P ×3 at 0.0000 0.0000 0.4997; neighbours 1 H at 1.39 Å, 3 O at 1.53 Å
H ×3 at 0.0000 0.0000 0.3461; neighbours 1 P at 1.39 Å
H ×9 at 0.2690 0.9198 0.5315; neighbours 1 O at 0.99 Å
H ×9 at 0.9722 0.1605 0.7354; neighbours 1 O at 0.99 Å
H ×9 at 0.9615 0.5210 0.4751; neighbours 1 O at 0.97 Å
H ×9 at 0.8683 0.6339 0.4803; neighbours 1 O at 0.98 Å
O ×9 at 0.9469 0.1324 0.5509; neighbours 1 P at 1.53 Å
O ×9 at 0.3327 0.8571 0.5072; neighbours 2 H at 0.99 Å, 1 Mg at 2.10 Å
O ×9 at 0.8623 0.5287 0.4371; neighbours 2 H at 0.97 Å, 1 Mg at 2.05 Å
Volume 202.6 Å³ per formula unit, formation energy -797 kcal/mol

---

# Relaxed crystal structure (±0.7 kcal/mol per atom)

### AlW2SbO8
Space group P-1 (No. 2), 24 atoms in the conventional cell
Cell: a = 4.932 Å, b = 5.539 Å, c = 9.184 Å, α = 88.14 °, β = 88.04 °, γ = 86.08 °
Al ×2 at 0.7356 0.6567 0.7457; neighbours 6 O at 1.85–2.02 Å
Sb ×2 at 0.2658 0.3696 0.7530; neighbours 6 O at 1.95–1.99 Å
W ×2 at 0.7915 0.1256 0.0004; neighbours 6 O at 1.97–2.14 Å, 1 W at 2.40 Å
W ×2 at 0.7825 0.1231 0.5023; neighbours 6 O at 1.97–2.11 Å, 1 W at 2.46 Å
O ×2 at 0.6032 0.3880 0.6383; neighbours 1 Sb at 1.95 Å, 1 Al at 1.97 Å, 1 W at 2.09 Å
O ×2 at 0.9148 0.3836 0.8668; neighbours 1 W at 1.97 Å, 1 Sb at 1.99 Å, 1 Al at 2.02 Å
O ×2 at 0.5785 0.8823 0.1139; neighbours 1 Sb at 1.96 Å, 2 W at 2.01–2.14 Å
O ×2 at 0.9034 0.8690 0.3622; neighbours 1 Sb at 1.97 Å, 2 W at 1.99–2.02 Å
O ×2 at 0.0664 0.6271 0.6346; neighbours 1 Al at 1.89 Å, 1 Sb at 1.99 Å, 1 W at 2.00 Å
O ×2 at 0.4163 0.6299 0.8597; neighbours 1 Al at 1.87 Å, 1 Sb at 1.97 Å, 1 W at 2.09 Å
O ×2 at 0.5804 0.8802 0.6133; neighbours 1 Al at 1.85 Å, 2 W at 1.97–2.11 Å
O ×2 at 0.8973 0.8630 0.8657; neighbours 1 Al at 1.85 Å, 2 W at 1.97–2.00 Å
Volume 125.0 Å³ per formula unit, formation energy -608 kcal/mol